# BaCaPrBiO6 polymorphs (calculated, from a machine-learned potential, ±7 meV/atom)

a) P-1, 154.5 Å³ per formula unit, relative energy 0 meV/atom
   Ba: 10 O at 2.63–3.37 Å
   Ca: 8 O at 2.37–3.14 Å
   Pr: 6 O at 2.28–2.37 Å
   Bi: 6 O at 2.07–2.12 Å
   O: 1 Bi at 2.07–2.12 Å, 1 Pr at 2.28–2.37 Å, 1 to 2 Ba at 2.63–3.37 Å, 1 to 2 Ca at 2.37–3.14 Å

b) F-43m, 161.5 Å³ per formula unit, relative energy 134 meV/atom
   Ba: 12 O at 3.06 Å
   Ca: 12 O at 3.06 Å
   Pr: 6 O at 2.26 Å
   Bi: 6 O at 2.06 Å
   O: 1 Bi at 2.06 Å, 1 Pr at 2.26 Å, 2 Ca at 3.06 Å, 2 Ba at 3.06 Å

c) P222, 154.8 Å³ per formula unit, relative energy 2 meV/atom
   Ba: 8 to 12 O at 2.64–3.38 Å
   Ca: 4 to 8 O at 2.35–3.08 Å
   Pr: 6 O at 2.28–2.35 Å
   Bi: 6 O at 2.07–2.10 Å
   O: 1 Bi at 2.07–2.10 Å, 1 Pr at 2.28–2.35 Å, 0 to 2 Ca at 2.35–3.08 Å, 1 to 3 Ba at 2.64–3.38 Å

# KBaPrBiO6 polymorphs

1) F-43m, 155.1 Å³ per formula unit, relative energy 7 meV/atom; a = 8.529 Å
   K (0.000, 0.000, 0.500): 12 O at 3.02 Å
   Ba (0.500, 0.000, 0.500): 12 O at 3.02 Å
   Pr (0.250, 0.250, 0.250): 6 O at 2.18 Å
   Bi (0.250, 0.750, 0.250): 6 O at 2.08 Å
   O (0.994, 0.250, 0.250): 1 Bi at 2.08 Å, 1 Pr at 2.18 Å, 2 Ba at 3.02 Å, 2 K at 3.02 Å

2) P4_2/mmc, 155.5 Å³ per formula unit, relative energy 0 meV/atom; a = 6.036 Å, c = 8.535 Å
   K (0.000, 0.000, 0.750): 12 O at 3.02–3.07 Å
   Ba (0.500, 0.500, 0.250): 12 O at 2.96–3.02 Å
   Pr (0.000, 0.500, 0.500): 6 O at 2.19 Å
   Bi (0.000, 0.500, 0.000): 6 O at 2.08 Å
   O (0.735, 0.747, 0.500): 1 Bi at 2.08 Å, 1 Pr at 2.19 Å, 2 Ba at 2.96 Å, 2 K at 3.07 Å
   O (0.000, 0.500, 0.244): 1 Bi at 2.08 Å, 1 Pr at 2.19 Å, 2 Ba at 3.02 Å, 2 K at 3.02 Å